## Relaxed crystal structures (calculated, machine-learned potential, ±1.2 kcal/mol per atom)

MgZn3S4
Space group P-43m (No. 215), 8 atoms in the conventional cell
Cell: a = 5.455 Å
Mg ×1 at 0.5000 0.5000 0.5000
Zn ×3 at 0.0000 0.0000 0.5000
S ×4 at 0.7551 0.7551 0.2449
Volume 162.4 Å³ per formula unit, formation energy -221 kcal/mol

---

Zr6Co23
Space group Fm-3m (No. 225), 116 atoms in the conventional cell
Cell: a = 11.461 Å
Zr ×24 at 0.5000 0.2098 0.5000
Co ×4 at 0.5000 0.0000 0.0000
Co ×24 at 0.7500 0.5000 0.2500
Co ×32 at 0.3793 0.3793 0.3793
Co ×32 at 0.6743 0.1743 0.6743
Volume 376.3 Å³ per formula unit, formation energy -156 kcal/mol

---

Li3Mn2Si2O8
Space group Pc (No. 7), 30 atoms in the conventional cell
Cell: a = 5.014 Å, b = 6.138 Å, c = 10.911 Å, β = 90.01 °
Li ×2 at 0.7634 0.2517 0.8191
Li ×2 at 0.2586 0.7662 0.6772
Li ×2 at 0.2573 0.5148 0.9082
Mn ×2 at 0.2580 0.9837 0.4232
Mn ×2 at 0.7483 0.4910 0.0840
Si ×2 at 0.2564 0.2627 0.6654
Si ×2 at 0.7713 0.7583 0.8352
O ×2 at 0.6582 0.2811 0.1957
O ×2 at 0.5824 0.2893 0.6661
O ×2 at 0.6544 0.0161 0.3865
O ×2 at 0.1828 0.0363 0.6000
O ×2 at 0.1527 0.7308 0.3074
O ×2 at 0.0938 0.7558 0.8346
O ×2 at 0.1457 0.5195 0.0894
O ×2 at 0.6649 0.5460 0.9166
Volume 167.9 Å³ per formula unit, formation energy -890 kcal/mol

---

CsV2O5
Space group Cm (No. 8), 16 atoms in the conventional cell
Cell: a = 10.246 Å, b = 5.704 Å, c = 5.179 Å, β = 91.87 °
Cs ×2 at 0.5252 0.0000 0.8687
V ×2 at 0.6643 0.5000 0.4157
V ×2 at 0.3402 0.5000 0.3941
O ×4 at 0.7445 0.2486 0.5249
O ×2 at 0.6532 0.5000 0.1037
O ×2 at 0.3246 0.5000 0.0824
O ×2 at 0.5033 0.5000 0.5428
Volume 151.3 Å³ per formula unit, formation energy -441 kcal/mol

---

C9H32N18O12P2
Space group P-1 (No. 2), 146 atoms in the conventional cell
Cell: a = 11.106 Å, b = 11.792 Å, c = 12.061 Å, α = 66.55 °, β = 71.22 °, γ = 64.55 °
P: neighbours 4 O at 1.50–1.62 Å
H: neighbours 0 to 1 O at 0.97–1.03 Å, 0 to 1 N at 1.01–1.05 Å
C: neighbours 3 N at 1.32–1.36 Å
N: neighbours 1 to 2 C at 1.32–1.36 Å, 0 to 2 H at 1.01–1.05 Å
O: neighbours 0 to 2 H at 0.97–1.03 Å, 0 to 1 P at 1.50–1.62 Å
Volume 643.3 Å³ per formula unit, formation energy -1096 kcal/mol

---

MoWTeSeS2
Space group P3m1 (No. 156), 12 atoms in the conventional cell
Cell: a = 3.264 Å, c = 34.471 Å
Te ×1 at 0.6667 0.3333 0.7122
Te ×1 at 0.6667 0.3333 0.6021
Mo ×1 at 0.6667 0.3333 0.1001
Mo ×1 at 0.0000 0.0000 0.6572
W ×1 at 0.6667 0.3333 0.4639
W ×1 at 0.0000 0.0000 0.2817
Se ×1 at 0.6667 0.3333 0.3303
Se ×1 at 0.6667 0.3333 0.2331
S ×1 at 0.0000 0.0000 0.0559
S ×1 at 0.0000 0.0000 0.4195
S ×1 at 0.0000 0.0000 0.1445
S ×1 at 0.0000 0.0000 0.5084
Volume 159.0 Å³ per formula unit, formation energy -87 kcal/mol

---

LiMg30BO31
Space group Pmm2 (No. 25), 63 atoms in the conventional cell
Cell: a = 8.273 Å, b = 8.472 Å, c = 8.392 Å
Li ×1 at 0.5000 0.0000 0.0041
Mg ×1 at 0.5000 0.5000 0.0021
Mg ×1 at 0.0000 0.0000 0.0028
Mg ×1 at 0.5000 0.0000 0.4989
Mg ×1 at 0.5000 0.5000 0.4900
Mg ×1 at 0.0000 0.0000 0.4982
Mg ×1 at 0.0000 0.5000 0.5042
Mg ×4 at 0.2447 0.7595 0.0003
Mg ×4 at 0.2503 0.7511 0.5005
Mg ×2 at 0.5000 0.7586 0.7553
Mg ×2 at 0.0000 0.7622 0.7522
Mg ×2 at 0.5000 0.7532 0.2461
Mg ×2 at 0.0000 0.7446 0.2462
Mg ×2 at 0.2537 0.0000 0.7532
Mg ×2 at 0.2521 0.5000 0.7482
Mg ×2 at 0.2522 0.0000 0.2476
Mg ×2 at 0.2366 0.5000 0.2525
B ×1 at 0.0000 0.5000 0.9429
O ×1 at 0.5000 0.0000 0.7438
O ×1 at 0.0000 0.0000 0.7464
O ×1 at 0.0000 0.5000 0.7687
O ×1 at 0.5000 0.0000 0.2560
O ×1 at 0.5000 0.5000 0.2424
O ×1 at 0.0000 0.0000 0.2535
O ×1 at 0.0000 0.5000 0.2748
O ×4 at 0.2500 0.7478 0.7520
O ×4 at 0.2496 0.7464 0.2484
O ×2 at 0.5000 0.7333 0.0007
O ×2 at 0.0000 0.7653 0.9962
O ×2 at 0.5000 0.7465 0.5004
O ×2 at 0.0000 0.7481 0.5065
O ×2 at 0.2497 0.0000 0.0002
O ×2 at 0.1670 0.5000 0.9964
O ×2 at 0.2498 0.0000 0.5003
O ×2 at 0.2514 0.5000 0.5059
Volume 588.2 Å³ per formula unit, formation energy -4301 kcal/mol

---

K2Li3FeO4
Space group P2_1/c (No. 14), 40 atoms in the conventional cell
Cell: a = 5.526 Å, b = 8.704 Å, c = 10.928 Å, β = 111.21 °
K ×4 at 0.7990 0.9930 0.6396
K ×4 at 0.7807 0.7740 0.3921
Li ×4 at 0.1260 0.0080 0.9287
Li ×4 at 0.5952 0.4654 0.7034
Li ×4 at 0.8812 0.2384 0.7994
Fe ×4 at 0.6008 0.2876 0.4372
O ×4 at 0.2434 0.3228 0.3557
O ×4 at 0.7345 0.1900 0.1208
O ×4 at 0.7194 0.1054 0.3855
O ×4 at 0.7578 0.0493 0.8773
Volume 122.5 Å³ per formula unit, formation energy -437 kcal/mol

---

## Relaxed crystal structures (±0.03 eV per atom)

LiEr6Ta2O14
Space group Amm2 (No. 38), 46 atoms in the conventional cell
Cell: a = 7.166 Å, b = 10.751 Å, c = 7.528 Å
Li ×2 at 0.0000 0.5000 0.6846; neighbours 3 O at 1.79–1.81 Å
Er ×4 at 0.0000 0.2607 0.7970; neighbours 7 O at 2.22–2.74 Å
Er ×4 at 0.7380 0.5000 0.4245; neighbours 7 O at 2.25–2.73 Å
Er ×4 at 0.5000 0.2630 0.2075; neighbours 7 O at 2.22–2.60 Å
Ta ×4 at 0.7311 0.5000 0.9912; neighbours 6 O at 1.93–2.10 Å
O ×4 at 0.5000 0.1336 0.9736; neighbours 4 Er at 2.24–2.29 Å
O ×4 at 0.0000 0.1282 0.0284; neighbours 1 Li at 1.81 Å, 4 Er at 2.25–2.46 Å
O ×8 at 0.2881 0.3599 0.8325; neighbours 1 Ta at 1.93 Å, 2 Er at 2.22–2.34 Å
O ×8 at 0.7890 0.3715 0.1938; neighbours 1 Ta at 2.10 Å, 3 Er at 2.22–2.38 Å
O ×2 at 0.0000 0.5000 0.9220; neighbours 1 Li at 1.79 Å, 2 Ta at 2.00 Å, 2 Er at 2.74 Å
O ×2 at 0.5000 0.5000 0.1413; neighbours 2 Ta at 2.00 Å, 4 Er at 2.60–2.73 Å
Volume 290.0 Å³ per formula unit, formation energy -80.65 eV per formula unit

LiZn2Ti3O8
Space group P2_1 (No. 4), 56 atoms in the conventional cell
Cell: a = 8.352 Å, b = 8.429 Å, c = 8.383 Å, β = 90.05 °
Li ×2 at 0.3720 0.6243 0.3725; neighbours 6 O at 2.05–2.14 Å
Li ×2 at 0.1256 0.3737 0.8734; neighbours 6 O at 2.06–2.13 Å
Ti ×2 at 0.1228 0.8718 0.3716; neighbours 6 O at 1.98–2.09 Å
Ti ×2 at 0.3780 0.1257 0.8699; neighbours 6 O at 1.95–2.08 Å
Ti ×2 at 0.3874 0.8745 0.6165; neighbours 6 O at 1.86–2.06 Å
Ti ×2 at 0.8872 0.6206 0.8859; neighbours 6 O at 1.86–2.07 Å
Ti ×2 at 0.1321 0.6216 0.6164; neighbours 6 O at 1.89–2.04 Å
Ti ×2 at 0.6335 0.8876 0.8835; neighbours 6 O at 1.87–2.09 Å
Zn ×2 at 0.7512 0.2532 0.0035; neighbours 4 O at 1.94–1.98 Å
Zn ×2 at 0.7534 0.7469 0.5002; neighbours 4 O at 1.97 Å
Zn ×2 at 0.4964 0.0046 0.2467; neighbours 4 O at 1.96–1.98 Å
Zn ×2 at 0.0015 0.9957 0.7514; neighbours 4 O at 1.95–1.98 Å
O ×2 at 0.1414 0.8581 0.6197; neighbours 1 Zn at 1.98 Å, 3 Ti at 2.00–2.09 Å
O ×2 at 0.3604 0.1393 0.1098; neighbours 1 Zn at 1.97 Å, 3 Ti at 2.02–2.09 Å
O ×2 at 0.8915 0.6185 0.6401; neighbours 1 Zn at 1.97 Å, 3 Ti at 2.02–2.08 Å
O ×2 at 0.6091 0.3812 0.1417; neighbours 1 Zn at 1.98 Å, 3 Ti at 2.03–2.07 Å
O ×2 at 0.1213 0.6321 0.3918; neighbours 2 Ti at 1.89–2.03 Å, 1 Zn at 1.95 Å, 1 Li at 2.10 Å
O ×2 at 0.3774 0.3669 0.8935; neighbours 2 Ti at 1.88–2.04 Å, 1 Zn at 1.96 Å, 1 Li at 2.11 Å
O ×2 at 0.3632 0.8759 0.3925; neighbours 2 Ti at 1.89–2.02 Å, 1 Zn at 1.98 Å, 1 Li at 2.13 Å
O ×2 at 0.1100 0.6241 0.8593; neighbours 2 Ti at 1.87–2.04 Å, 1 Zn at 1.96 Å, 1 Li at 2.12 Å
O ×2 at 0.8699 0.6303 0.1073; neighbours 2 Ti at 1.86–2.08 Å, 1 Zn at 1.96 Å, 1 Li at 2.06 Å
O ×2 at 0.3909 0.3716 0.3616; neighbours 2 Ti at 1.86–2.07 Å, 1 Zn at 1.98 Å, 1 Li at 2.14 Å
O ×2 at 0.3601 0.6400 0.6239; neighbours 2 Ti at 1.91–1.99 Å, 1 Zn at 1.98 Å, 1 Li at 2.11 Å
O ×2 at 0.8715 0.3961 0.8673; neighbours 2 Ti at 1.90–2.01 Å, 1 Zn at 1.94 Å, 1 Li at 2.13 Å
O ×2 at 0.8581 0.8585 0.8735; neighbours 2 Ti at 1.89–2.02 Å, 1 Zn at 1.96 Å, 1 Li at 2.13 Å
O ×2 at 0.6265 0.6049 0.3615; neighbours 2 Ti at 1.95 Å, 1 Zn at 1.98 Å, 1 Li at 2.13 Å
O ×2 at 0.8869 0.8935 0.3752; neighbours 2 Ti at 1.93–1.98 Å, 1 Zn at 1.97 Å, 1 Li at 2.09 Å
O ×2 at 0.3764 0.6090 0.1283; neighbours 2 Ti at 1.87–2.06 Å, 1 Zn at 1.96 Å, 1 Li at 2.05 Å
Volume 147.5 Å³ per formula unit, formation energy -38.95 eV per formula unit